# Relaxed crystal structure (computed, ±0.7 kcal/mol per atom)

### RbCuO2
Space group Cmcm (No. 63), 16 atoms in the conventional cell
Cell: a = 4.699 Å, b = 11.933 Å, c = 5.416 Å
Rb ×4 at 0.0000 0.6949 0.7500; neighbours 6 O at 2.78–2.92 Å
Cu ×4 at 0.5000 0.5021 0.2500; neighbours 4 O at 1.82 Å
O ×8 at 0.5000 0.6025 0.5040; neighbours 2 Cu at 1.82 Å, 3 Rb at 2.78–2.92 Å
Volume 75.9 Å³ per formula unit, formation energy -105 kcal/mol